Crystal structures (computed, from a machine-learned potential, ±5 kJ/mol per atom)

Tm3Ni6Si2
Space group Im-3m (No. 229), 44 atoms in the conventional cell
Cell: a = 8.662 Å
Tm ×12 at 0.5000 0.5000 0.2151; neighbours 8 Ni at 2.78–2.90 Å, 4 Si at 3.08 Å, 5 Tm at 3.49–3.73 Å
Si ×8 at 0.2500 0.2500 0.7500; neighbours 6 Ni at 2.38 Å, 6 Tm at 3.08 Å
Ni ×24 at 0.8311 0.8311 0.5000; neighbours 2 Si at 2.38 Å, 6 Ni at 2.50–2.93 Å, 4 Tm at 2.78–2.90 Å
Volume 162.5 Å³ per formula unit, formation energy -711 kJ/mol
Same arrangement of atoms: Sm3Ni6Si2, Er3Ni6Si2, Ho3Ni6Si2, Sm3Ni6Al2

Li9Co5Mn2O16
Space group P1 (No. 1), 32 atoms in the conventional cell
Cell: a = 2.811 Å, b = 5.700 Å, c = 16.573 Å, α = 89.31 °, β = 89.93 °, γ = 89.98 °
Li ×1 at 0.5006 0.7510 0.8605; neighbours 5 O at 1.89–2.14 Å
Li ×1 at 0.5075 0.2474 0.6094; neighbours 5 O at 1.96–2.01 Å
Li ×1 at 0.4982 0.7479 0.3761; neighbours 6 O at 1.96–2.11 Å
Li ×1 at 0.0017 0.9947 0.7393; neighbours 6 O at 2.00–2.28 Å
Li ×1 at 0.0014 0.5125 0.5020; neighbours 6 O at 1.98–2.21 Å
Li ×1 at 0.9993 0.9964 0.2561; neighbours 6 O at 2.00–2.10 Å
Li ×1 at 0.4998 0.2426 0.1403; neighbours 6 O at 1.98–2.37 Å
Li ×1 at 0.0002 0.4962 0.0075; neighbours 6 O at 2.06–2.17 Å
Li ×1 at 0.4973 0.7628 0.6157; neighbours 6 O at 1.97–2.17 Å
Mn ×1 at 0.0002 0.9919 0.0080; neighbours 6 O at 1.93–2.19 Å, 2 Mn at 2.81 Å
Mn ×1 at 0.5009 0.2547 0.8734; neighbours 6 O at 1.82–2.06 Å, 2 Mn at 2.81 Å
Co ×1 at 0.0020 0.5170 0.7265; neighbours 5 O at 1.75–2.08 Å
Co ×1 at 0.9947 0.9970 0.4974; neighbours 6 O at 1.79–1.96 Å
Co ×1 at 0.9988 0.4970 0.2546; neighbours 6 O at 1.90–1.94 Å
Co ×1 at 0.4976 0.2492 0.3748; neighbours 6 O at 1.89–1.92 Å
Co ×1 at 0.4996 0.7477 0.1352; neighbours 6 O at 1.89–1.97 Å
O ×1 at 0.5004 0.7616 0.0166; neighbours 2 Mn at 1.93 Å, 1 Co at 1.97 Å, 2 Li at 2.07 Å
O ×1 at 0.5017 0.2702 0.7636; neighbours 1 Mn at 1.82 Å, 2 Co at 2.08 Å, 2 Li at 2.15 Å
O ×1 at 0.5041 0.7777 0.4936; neighbours 2 Co at 1.86–1.90 Å, 4 Li at 1.96–2.07 Å
O ×1 at 0.0009 0.0247 0.8762; neighbours 3 Mn at 1.92–2.19 Å, 3 Li at 2.12–2.28 Å
O ×1 at 0.0035 0.4922 0.6215; neighbours 1 Co at 1.75 Å, 5 Li at 1.98–2.10 Å
O ×1 at 0.9971 0.0222 0.3792; neighbours 3 Co at 1.91–1.96 Å, 3 Li at 2.05–2.11 Å
O ×1 at 0.4990 0.2701 0.2596; neighbours 3 Co at 1.91 Å, 3 Li at 1.98–2.10 Å
O ×1 at 0.9998 0.5181 0.1379; neighbours 3 Co at 1.92 Å, 3 Li at 2.11–2.17 Å
O ×1 at 0.5018 0.7467 0.7466; neighbours 4 Li at 1.89–2.17 Å, 2 Co at 1.95 Å
O ×1 at 0.4924 0.2272 0.4886; neighbours 3 Co at 1.89–1.93 Å, 3 Li at 2.01–2.18 Å
O ×1 at 0.4988 0.7236 0.2492; neighbours 3 Co at 1.89–1.91 Å, 3 Li at 2.10 Å
O ×1 at 0.0027 0.0052 0.6051; neighbours 1 Co at 1.79 Å, 5 Li at 1.96–2.23 Å
O ×1 at 0.9976 0.4771 0.3693; neighbours 3 Co at 1.90 Å, 3 Li at 2.09–2.21 Å
O ×1 at 0.9996 0.9773 0.1355; neighbours 2 Co at 1.92 Å, 3 Li at 2.00–2.07 Å, 1 Mn at 2.11 Å
O ×1 at 0.5001 0.2240 0.9974; neighbours 3 Mn at 1.94–2.06 Å, 3 Li at 2.10–2.37 Å
O ×1 at 0.0007 0.4760 0.8832; neighbours 2 Mn at 1.90 Å, 3 Li at 2.06–2.14 Å
Volume 265.5 Å³ per formula unit, formation energy -5667 kJ/mol

CdHgSeO6
Space group P-1 (No. 2), 18 atoms in the conventional cell
Cell: a = 5.418 Å, b = 6.891 Å, c = 6.906 Å, α = 89.40 °, β = 89.56 °, γ = 87.67 °
Cd ×2 at 0.5074 0.6898 0.3014; neighbours 6 O at 2.25–2.32 Å
Hg ×1 at 0.0000 0.0000 0.5000; neighbours 6 O at 2.09–2.73 Å
Hg ×1 at 0.0000 0.5000 0.0000; neighbours 6 O at 2.11–2.67 Å
Se ×2 at 0.5428 0.7967 0.7948; neighbours 4 O at 1.62–1.65 Å
O ×2 at 0.0965 0.7829 0.3019; neighbours 1 O at 1.48 Å, 1 Hg at 2.09 Å, 1 Cd at 2.29 Å
O ×2 at 0.0717 0.3793 0.7241; neighbours 1 O at 1.48 Å, 1 Hg at 2.11 Å, 1 Cd at 2.32 Å
O ×2 at 0.8343 0.8256 0.8300; neighbours 1 Se at 1.62 Å, 2 Hg at 2.65–2.73 Å
O ×2 at 0.5080 0.6326 0.6258; neighbours 1 Se at 1.65 Å, 2 Cd at 2.27 Å
O ×2 at 0.4007 0.9946 0.7132; neighbours 1 Se at 1.64 Å, 1 Cd at 2.25 Å, 1 Hg at 2.63 Å
O ×2 at 0.4051 0.7081 0.9856; neighbours 1 Se at 1.63 Å, 1 Cd at 2.26 Å, 1 Hg at 2.67 Å
Volume 128.8 Å³ per formula unit, formation energy -603 kJ/mol

FeTiTaO6
Space group P4_2nm (No. 102), 18 atoms in the conventional cell
Cell: a = 4.636 Å, c = 9.001 Å
Ta ×2 at 0.5000 0.5000 0.8342; neighbours 6 O at 1.97–1.99 Å
Ti ×2 at 0.5000 0.5000 0.4999; neighbours 6 O at 1.95 Å
Fe ×2 at 0.5000 0.5000 0.1679; neighbours 6 O at 2.00–2.02 Å
O ×4 at 0.1929 0.8071 0.1648; neighbours 1 Ti at 1.95 Å, 1 Ta at 1.98 Å, 1 Fe at 2.01 Å
O ×4 at 0.2004 0.7996 0.4969; neighbours 1 Ti at 1.96 Å, 1 Ta at 1.97 Å, 1 Fe at 2.02 Å
O ×4 at 0.1965 0.8035 0.8373; neighbours 1 Ti at 1.95 Å, 1 Ta at 1.99 Å, 1 Fe at 2.00 Å
Volume 96.7 Å³ per formula unit, formation energy -2397 kJ/mol
Same arrangement of atoms: LiNiRhF6, CrTiNbO6, CrTiSbO6, LiCoCuF6

Ca2YSnO5
Space group P1 (No. 1), 18 atoms in the conventional cell
Cell: a = 5.862 Å, b = 6.089 Å, c = 8.384 Å, α = 109.26 °, β = 108.72 °, γ = 92.76 °
Ca ×1 at 0.3933 0.9753 0.7035; neighbours 6 O at 2.29–2.53 Å
Ca ×1 at 0.1404 0.6871 0.2329; neighbours 5 O at 2.22–2.42 Å
Ca ×1 at 0.5877 0.0927 0.2158; neighbours 6 O at 2.28–2.72 Å
Ca ×1 at 0.9008 0.4546 0.7264; neighbours 6 O at 2.34–3.02 Å
Y ×1 at 0.7581 0.7994 0.4599; neighbours 6 O at 2.21–2.32 Å
Y ×1 at 0.2606 0.3264 0.4660; neighbours 5 O at 2.18–2.31 Å
Sn ×1 at 0.4724 0.4765 0.9850; neighbours 6 O at 1.97–2.79 Å
Sn ×1 at 0.9820 0.0461 0.9884; neighbours 4 O at 2.03–2.59 Å
O ×1 at 0.9371 0.1540 0.4797; neighbours 2 Y at 2.18–2.29 Å, 2 Ca at 2.34–2.39 Å
O ×1 at 0.1004 0.6533 0.5032; neighbours 2 Y at 2.21 Å, 3 Ca at 2.29–3.02 Å
O ×1 at 0.5041 0.3981 0.7420; neighbours 1 Sn at 2.01 Å, 1 Y at 2.18 Å, 2 Ca at 2.39–2.51 Å
O ×1 at 0.4589 0.4656 0.3116; neighbours 2 Y at 2.31 Å, 2 Ca at 2.39 Å, 1 Sn at 2.79 Å
O ×1 at 0.7664 0.8270 0.7348; neighbours 1 Sn at 2.03 Å, 1 Y at 2.24 Å, 2 Ca at 2.38–2.42 Å
O ×1 at 0.4315 0.9965 0.4208; neighbours 3 Ca at 2.22–2.50 Å, 2 Y at 2.26–2.30 Å
O ×1 at 0.6666 0.2098 0.0048; neighbours 2 Sn at 2.05–2.16 Å, 2 Ca at 2.28–2.41 Å
O ×1 at 0.1570 0.2250 0.8774; neighbours 2 Sn at 2.07 Å, 2 Ca at 2.44–2.53 Å
O ×1 at 0.2381 0.7104 0.9839; neighbours 2 Sn at 2.03–2.59 Å, 3 Ca at 2.38–2.72 Å
O ×1 at 0.7417 0.7316 0.1677; neighbours 1 Sn at 1.97 Å, 2 Ca at 2.27–2.38 Å, 1 Y at 2.32 Å
Volume 131.8 Å³ per formula unit, formation energy -2563 kJ/mol

Cu3In3SiSe8
Space group P-4 (No. 81), 15 atoms in the conventional cell
Cell: a = 5.753 Å, c = 10.927 Å
In ×2 at 0.0000 0.5000 0.7651; neighbours 4 Se at 2.58 Å
In ×1 at 0.0000 0.0000 0.5000; neighbours 4 Se at 2.57 Å
Cu ×2 at 0.5000 0.0000 0.7680; neighbours 4 Se at 2.42 Å
Cu ×1 at 0.5000 0.5000 0.5000; neighbours 4 Se at 2.44 Å
Si ×1 at 0.5000 0.5000 0.0000; neighbours 4 Se at 2.28 Å
Se ×4 at 0.2648 0.7570 0.8999; neighbours 1 Si at 2.28 Å, 1 Cu at 2.42 Å, 1 In at 2.58 Å
Se ×4 at 0.7525 0.2729 0.3667; neighbours 2 Cu at 2.43 Å, 2 In at 2.57 Å
Volume 361.6 Å³ per formula unit, formation energy -834 kJ/mol